Crystal structures of YB2C2 (computed, ±0.8 kcal/mol)

A) P4_2/mmc, 50.9 Å³ per formula unit, energy above the lowest 19.5 kcal/mol
   Y: 8 C at 2.69 Å, 8 B at 2.72 Å, 6 Y at 3.57–3.78 Å
   B: 2 C at 1.60 Å, 1 B at 1.62 Å, 4 Y at 2.72 Å
   C: 1 C at 1.42 Å, 2 B at 1.60 Å, 4 Y at 2.69 Å

B) P4/mbm, 50.1 Å³ per formula unit, energy above the lowest 0.0 kcal/mol
   Y: 8 C at 2.67 Å, 8 B at 2.72 Å, 6 Y at 3.54–3.77 Å
   B: 3 C at 1.51–1.60 Å, 4 Y at 2.72 Å
   C: 3 B at 1.51–1.60 Å, 4 Y at 2.67 Å

Crystal structures of YB3O6 (±1.5 kcal/mol)

a) Pca2_1, 83.2 Å³ per formula unit, energy above the lowest 1.0 kcal/mol
   Y: 11 O at 2.28–3.07 Å
   B: 4 O at 1.42–1.54 Å
   O: 1 to 3 B at 1.42–1.54 Å, 0 to 3 Y at 2.28–3.07 Å

b) C2/c, 94.5 Å³ per formula unit, energy above the lowest 0.0 kcal/mol
   Y: 10 O at 2.29–2.76 Å
   B: 3 to 4 O at 1.32–1.48 Å
   O: 1 to 2 B at 1.32–1.48 Å, 1 to 2 Y at 2.29–2.76 Å